# Relaxed crystal structures (calculated, ±0.7 kcal/mol per atom)

MgN2O12
Space group P2_1 (No. 4), 30 atoms in the conventional cell
Cell: a = 5.012 Å, b = 9.090 Å, c = 8.967 Å, β = 95.25 °
Mg ×2 at 0.6428 0.4931 0.3675; neighbours 6 O at 2.04–2.15 Å
N ×2 at 0.5254 0.6715 0.1694; neighbours 3 O at 1.20–1.28 Å
N ×2 at 0.1098 0.3914 0.3857; neighbours 3 O at 1.24 Å
O ×2 at 0.0470 0.3333 0.0748; neighbours 1 O at 1.27 Å
O ×2 at 0.6872 0.5332 0.6031; neighbours 1 O at 1.29 Å, 1 Mg at 2.14 Å
O ×2 at 0.4974 0.5712 0.8045; neighbours 1 O at 1.24 Å
O ×2 at 0.0117 0.3683 0.8365; neighbours 1 O at 1.27 Å
O ×2 at 0.4702 0.5341 0.6710; neighbours 2 O at 1.24–1.29 Å
O ×2 at 0.0252 0.4232 0.9667; neighbours 2 O at 1.27 Å
O ×2 at 0.4708 0.7592 0.0706; neighbours 1 N at 1.20 Å
O ×2 at 0.9122 0.3086 0.3875; neighbours 1 N at 1.25 Å, 1 Mg at 2.15 Å
O ×2 at 0.5542 0.7082 0.3079; neighbours 1 N at 1.28 Å, 1 Mg at 2.06 Å
O ×2 at 0.3418 0.3423 0.3883; neighbours 1 N at 1.24 Å, 1 Mg at 2.06 Å
O ×2 at 0.5599 0.5346 0.1442; neighbours 1 N at 1.28 Å, 1 Mg at 2.04 Å
O ×2 at 0.0687 0.5278 0.3813; neighbours 1 N at 1.26 Å, 1 Mg at 2.15 Å
Volume 203.4 Å³ per formula unit, formation energy -120 kcal/mol

---

MgPNO5
Space group Pmn2_1 (No. 31), 16 atoms in the conventional cell
Cell: a = 5.720 Å, b = 6.803 Å, c = 5.051 Å
Mg ×2 at 0.0000 0.9816 0.5961; neighbours 6 O at 1.92–2.25 Å
P ×2 at 0.5000 0.7855 0.5551; neighbours 4 O at 1.48–1.66 Å
N ×2 at 0.0000 0.5568 0.8113; neighbours 2 O at 1.19–1.36 Å
O ×2 at 0.5000 0.8040 0.8475; neighbours 1 P at 1.48 Å, 1 Mg at 1.92 Å
O ×2 at 0.5000 0.5410 0.5464; neighbours 1 N at 1.36 Å, 1 P at 1.66 Å
O ×4 at 0.7121 0.8647 0.4094; neighbours 1 P at 1.52 Å, 2 Mg at 2.06–2.25 Å
O ×2 at 0.0000 0.7286 0.8569; neighbours 1 N at 1.19 Å, 1 Mg at 2.17 Å
Volume 98.3 Å³ per formula unit, formation energy -348 kcal/mol

---

MgP3NO9
Space group Ama2 (No. 40), 56 atoms in the conventional cell
Cell: a = 9.728 Å, b = 6.888 Å, c = 11.913 Å
Mg ×4 at 0.5000 0.0000 0.9848; neighbours 6 O at 1.98–2.25 Å
P ×4 at 0.7500 0.0915 0.8081; neighbours 4 O at 1.47–1.64 Å
P ×4 at 0.7500 0.7896 0.6326; neighbours 4 O at 1.51–1.55 Å
P ×4 at 0.2500 0.7990 0.5663; neighbours 4 O at 1.47–1.63 Å
N ×4 at 0.5000 0.0000 0.3347
O ×8 at 0.6187 0.2718 0.5208; neighbours 1 P at 1.47 Å, 1 Mg at 2.00 Å
O ×8 at 0.6191 0.1157 0.8677; neighbours 1 P at 1.47 Å, 1 Mg at 1.98 Å
O ×8 at 0.1319 0.3481 0.6131; neighbours 1 P at 1.51 Å, 1 Mg at 2.25 Å
O ×4 at 0.7500 0.2227 0.6990; neighbours 2 P at 1.58 Å
O ×4 at 0.7500 0.8734 0.7526; neighbours 2 P at 1.54–1.64 Å
O ×4 at 0.2500 0.0345 0.5518; neighbours 2 P at 1.55–1.63 Å
Volume 199.6 Å³ per formula unit, formation energy -594 kcal/mol

* * *

# Relaxed crystal structures (±0.03 eV/atom)

Sr2MgTi6N2O11
Space group Cm (No. 8), 44 atoms in the conventional cell
Cell: a = 14.838 Å, b = 3.905 Å, c = 9.298 Å, β = 95.83 °
Sr ×2 at 0.9687 0.5000 0.2904; neighbours 5 O at 2.43–2.86 Å
Sr ×2 at 0.5516 0.0000 0.7799; neighbours 8 O at 2.67–3.38 Å, 3 N at 2.85–3.20 Å
Mg ×2 at 0.7917 0.5000 0.0423; neighbours 4 O at 1.99–2.02 Å, 1 N at 2.03 Å
Ti ×2 at 0.8746 0.0000 0.8806; neighbours 5 O at 1.95–2.04 Å, 1 N at 1.97 Å, 1 Ti at 2.89 Å
Ti ×2 at 0.8311 0.0000 0.5701; neighbours 5 O at 1.84–2.21 Å, 1 N at 1.98 Å, 1 Ti at 2.89 Å
Ti ×2 at 0.7520 0.0000 0.2553; neighbours 6 O at 1.92–2.09 Å, 2 Ti at 2.86 Å
Ti ×2 at 0.7309 0.5000 0.7475; neighbours 3 O at 1.85–2.29 Å, 3 N at 1.91–2.01 Å
Ti ×2 at 0.6724 0.5000 0.4275; neighbours 6 O at 1.82–2.18 Å, 2 Ti at 2.86 Å
Ti ×2 at 0.6082 0.5000 0.0854; neighbours 5 O at 1.78–2.26 Å, 1 N at 1.88 Å
N ×2 at 0.7642 0.0000 0.7444; neighbours 4 Ti at 1.97–2.01 Å, 1 Sr at 3.20 Å
N ×2 at 0.6701 0.5000 0.9194; neighbours 2 Ti at 1.88–1.91 Å, 1 Mg at 2.03 Å, 2 Sr at 2.85 Å
O ×2 at 0.9359 0.0000 0.6934; neighbours 2 Ti at 1.84–2.04 Å, 2 Sr at 2.67 Å
O ×2 at 0.8674 0.0000 0.3695; neighbours 2 Ti at 1.92–1.99 Å, 2 Sr at 2.61 Å
O ×2 at 0.8232 0.0000 0.0720; neighbours 2 Ti at 2.01–2.09 Å, 2 Mg at 2.02 Å
O ×2 at 0.8696 0.5000 0.8803; neighbours 3 Ti at 1.95–2.29 Å, 1 Mg at 1.99 Å, 1 Sr at 2.94 Å
O ×2 at 0.8042 0.5000 0.5543; neighbours 4 Ti at 2.00–2.19 Å
O ×2 at 0.7395 0.5000 0.2316; neighbours 4 Ti at 1.97–2.26 Å, 1 Mg at 1.99 Å
O ×2 at 0.6963 0.0000 0.4442; neighbours 4 Ti at 1.99–2.21 Å
O ×2 at 0.6253 0.0000 0.1355; neighbours 3 Ti at 2.02–2.09 Å, 2 Sr at 2.86–3.38 Å
O ×2 at 0.6265 0.5000 0.6210; neighbours 2 Ti at 1.85–1.99 Å, 2 Sr at 2.75 Å
O ×2 at 0.5664 0.5000 0.3095; neighbours 2 Ti at 1.82–2.23 Å, 2 Sr at 2.43 Å
O ×2 at 0.9974 0.0000 0.9913; neighbours 2 Ti at 1.78–2.00 Å, 2 Sr at 2.94 Å
Volume 268.0 Å³ per formula unit, formation energy -2.898 eV/atom

---

Sr2MgTi6N2O11
Space group Cm (No. 8), 44 atoms in the conventional cell
Cell: a = 15.076 Å, b = 3.792 Å, c = 10.412 Å, β = 106.68 °
Sr ×2 at 0.9786 0.5000 0.1314; neighbours 8 O at 2.47–2.73 Å
Sr ×2 at 0.5565 0.0000 0.7205; neighbours 4 O at 2.63–2.75 Å, 3 N at 2.66–2.80 Å
Mg ×2 at 0.9653 0.0000 0.3856; neighbours 4 O at 1.84–2.12 Å
Ti ×2 at 0.8850 0.0000 0.8568; neighbours 4 O at 1.87–2.03 Å, 1 N at 2.13 Å, 3 Ti at 2.71–2.78 Å
Ti ×2 at 0.8078 0.0000 0.5877; neighbours 5 O at 1.94–2.17 Å, 1 N at 2.02 Å, 1 Ti at 2.71 Å
Ti ×2 at 0.7697 0.0000 0.2592; neighbours 6 O at 1.79–2.36 Å
Ti ×2 at 0.7443 0.5000 0.7815; neighbours 3 N at 1.90–1.96 Å, 2 O at 1.95–2.32 Å, 2 Ti at 2.78 Å
Ti ×2 at 0.6540 0.5000 0.4278; neighbours 6 O at 1.81–2.50 Å
Ti ×2 at 0.6369 0.5000 0.0427; neighbours 1 N at 1.81 Å, 4 O at 1.84–2.24 Å
N ×2 at 0.7446 0.0000 0.7347; neighbours 4 Ti at 1.96–2.13 Å, 1 Sr at 2.80 Å
N ×2 at 0.6550 0.5000 0.8782; neighbours 2 Ti at 1.81–1.90 Å, 2 Sr at 2.66 Å
O ×2 at 0.9342 0.0000 0.7117; neighbours 2 Ti at 1.87–1.97 Å, 2 Sr at 2.63 Å
O ×2 at 0.8572 0.0000 0.4337; neighbours 1 Mg at 1.84 Å, 2 Ti at 1.91–1.95 Å
O ×2 at 0.8670 0.0000 0.1933; neighbours 1 Ti at 1.79 Å, 1 Mg at 2.12 Å, 2 Sr at 2.73 Å
O ×2 at 0.8700 0.5000 0.9030; neighbours 3 Ti at 1.95–1.98 Å, 1 Sr at 2.47 Å
O ×2 at 0.7779 0.5000 0.5780; neighbours 4 Ti at 1.94–2.32 Å
O ×2 at 0.7352 0.5000 0.2496; neighbours 4 Ti at 1.96–2.50 Å
O ×2 at 0.6849 0.0000 0.4172; neighbours 4 Ti at 1.96–2.36 Å
O ×2 at 0.6522 0.0000 0.1005; neighbours 3 Ti at 1.98–2.05 Å, 1 Sr at 2.73 Å
O ×2 at 0.5801 0.5000 0.5422; neighbours 1 Ti at 1.85 Å, 1 Mg at 2.01 Å, 2 Sr at 2.75 Å
O ×2 at 0.5528 0.5000 0.2834; neighbours 1 Ti at 1.81 Å, 1 Mg at 1.92 Å, 2 Sr at 2.52 Å
O ×2 at 0.5100 0.5000 0.9982; neighbours 2 Ti at 1.84–2.03 Å, 2 Sr at 2.47 Å
Volume 285.1 Å³ per formula unit, formation energy -2.855 eV/atom

---

Sr2MgTi6N2O11
Space group Cm (No. 8), 44 atoms in the conventional cell
Cell: a = 15.031 Å, b = 3.886 Å, c = 9.788 Å, β = 105.97 °
Sr ×2 at 0.9295 0.5000 0.2951; neighbours 7 O at 2.50–2.88 Å
Sr ×2 at 0.5733 0.0000 0.7017; neighbours 4 O at 2.50–2.59 Å, 3 N at 2.74–2.94 Å
Mg ×2 at 0.4994 0.0000 0.9928; neighbours 4 O at 1.90–1.94 Å
Ti ×2 at 0.8548 0.0000 0.9446; neighbours 4 O at 1.86–2.06 Å, 1 N at 1.99 Å, 2 Ti at 2.82 Å
Ti ×2 at 0.8408 0.0000 0.5815; neighbours 5 O at 1.74–2.43 Å, 1 N at 2.11 Å
Ti ×2 at 0.7479 0.0000 0.2445; neighbours 6 O at 1.95–2.05 Å, 2 Ti at 2.90 Å
Ti ×2 at 0.7529 0.5000 0.7568; neighbours 3 N at 1.97 Å, 3 O at 2.04–2.19 Å, 2 Ti at 2.82 Å
Ti ×2 at 0.6585 0.5000 0.4203; neighbours 6 O at 1.75–2.31 Å
Ti ×2 at 0.6413 0.5000 0.0462; neighbours 1 N at 1.79 Å, 4 O at 2.00–2.09 Å, 2 Ti at 2.90 Å
N ×2 at 0.7748 0.0000 0.7454; neighbours 4 Ti at 1.98–2.11 Å, 1 Sr at 2.94 Å
N ×2 at 0.6695 0.5000 0.8803; neighbours 2 Ti at 1.79–1.97 Å, 2 Sr at 2.74 Å
O ×2 at 0.9560 0.0000 0.6808; neighbours 1 Ti at 1.74 Å, 2 Sr at 2.59 Å
O ×2 at 0.8640 0.0000 0.3952; neighbours 2 Ti at 1.95 Å, 2 Sr at 2.50 Å
O ×2 at 0.8293 0.0000 0.1196; neighbours 2 Ti at 1.86–1.95 Å, 2 Sr at 2.75 Å
O ×2 at 0.8681 0.5000 0.9257; neighbours 1 Mg at 1.90 Å, 3 Ti at 1.97–2.04 Å
O ×2 at 0.8070 0.5000 0.5705; neighbours 4 Ti at 2.00–2.31 Å
O ×2 at 0.7315 0.5000 0.2492; neighbours 4 Ti at 1.96–2.24 Å, 1 Sr at 2.88 Å
O ×2 at 0.6888 0.0000 0.4099; neighbours 4 Ti at 2.00–2.43 Å
O ×2 at 0.6288 0.0000 0.0853; neighbours 1 Mg at 1.91 Å, 3 Ti at 2.00–2.02 Å
O ×2 at 0.6337 0.5000 0.5932; neighbours 2 Ti at 1.83–2.05 Å, 2 Sr at 2.50 Å
O ×2 at 0.5456 0.5000 0.3085; neighbours 1 Ti at 1.75 Å, 2 Sr at 2.59 Å
O ×2 at 0.9971 0.0000 0.9909; neighbours 2 Mg at 1.94 Å, 2 Ti at 2.06–2.09 Å
Volume 274.9 Å³ per formula unit, formation energy -2.843 eV/atom

---

Sr2MgTi6N2O11
Space group P1 (No. 1), 22 atoms in the conventional cell
Cell: a = 3.871 Å, b = 7.230 Å, c = 9.935 Å, α = 102.89 °, β = 91.90 °, γ = 104.10 °
Sr ×1 at 0.5030 0.0050 0.5392; neighbours 10 O at 2.53–3.10 Å
Sr ×1 at 0.4824 0.9474 0.1891; neighbours 6 O at 2.48–2.80 Å, 2 N at 2.67–2.73 Å
Mg ×1 at 0.3400 0.0493 0.8794; neighbours 5 O at 1.98–2.57 Å
Ti ×1 at 0.1240 0.3046 0.0856; neighbours 4 O at 1.86–2.02 Å, 1 N at 1.97 Å
Ti ×1 at 0.1803 0.3465 0.4273; neighbours 5 O at 1.77–2.20 Å, 1 N at 1.98 Å
Ti ×1 at 0.2375 0.4667 0.7528; neighbours 6 O at 1.81–2.24 Å, 1 Ti at 2.88 Å
Ti ×1 at 0.7648 0.5481 0.2744; neighbours 3 O at 1.90–2.30 Å, 3 N at 1.97–2.00 Å
Ti ×1 at 0.8384 0.6620 0.6073; neighbours 6 O at 1.82–2.16 Å, 1 Ti at 2.88 Å
Ti ×1 at 0.8547 0.7331 0.9533; neighbours 1 N at 1.77 Å, 4 O at 1.93–2.03 Å
N ×1 at 0.2325 0.4808 0.2727; neighbours 4 Ti at 1.97–2.00 Å
N ×1 at 0.8403 0.6729 0.1171; neighbours 2 Ti at 1.77–1.97 Å, 2 Sr at 2.67–2.73 Å
O ×1 at 0.0690 0.0983 0.3342; neighbours 1 Ti at 1.77 Å, 4 Sr at 2.48–3.10 Å
O ×1 at 0.1330 0.2491 0.6118; neighbours 2 Ti at 1.81–2.10 Å, 2 Sr at 2.53–2.61 Å
O ×1 at 0.1916 0.3208 0.9041; neighbours 2 Ti at 1.86–2.01 Å, 1 Mg at 2.14 Å
O ×1 at 0.6199 0.2707 0.1172; neighbours 3 Ti at 1.95–2.18 Å, 1 Sr at 2.53 Å, 1 Mg at 2.57 Å
O ×1 at 0.7009 0.3879 0.4511; neighbours 4 Ti at 1.96–2.30 Å, 1 Sr at 3.02 Å
O ×1 at 0.7646 0.5241 0.7745; neighbours 4 Ti at 1.97–2.11 Å
O ×1 at 0.3187 0.6204 0.5906; neighbours 4 Ti at 1.96–2.20 Å, 1 Sr at 2.86 Å
O ×1 at 0.3675 0.7574 0.9065; neighbours 3 Ti at 1.99–2.24 Å, 1 Mg at 2.21 Å, 1 Sr at 2.80 Å
O ×1 at 0.8682 0.7634 0.4326; neighbours 2 Ti at 1.90–2.03 Å, 2 Sr at 2.58–2.67 Å
O ×1 at 0.9930 0.9093 0.7169; neighbours 1 Ti at 1.82 Å, 1 Mg at 1.98 Å, 2 Sr at 2.76–2.86 Å
O ×1 at 0.0003 0.0140 0.0243; neighbours 2 Ti at 1.93–1.98 Å, 1 Mg at 2.00 Å, 2 Sr at 2.64 Å
Volume 261.7 Å³ per formula unit, formation energy -2.855 eV/atom